Crystal structures (computed, machine-learned potential, ±0.05 eV per atom)

### Mg3Si2
Space group C2/m (No. 12), 20 atoms in the conventional cell
Cell: a = 15.333 Å, b = 3.618 Å, c = 7.224 Å, β = 93.80 °
Mg ×4 at 0.9991 0.5000 0.2487
Mg ×4 at 0.8627 0.0000 0.9709
Mg ×4 at 0.8109 0.5000 0.6272
Si ×4 at 0.8035 0.5000 0.2260
Si ×4 at 0.8825 0.0000 0.3865
Volume 100.0 Å³ per formula unit, formation energy 0.38 eV per formula unit

### CuH8C2N12Cl2
Space group P2_1/c (No. 14), 50 atoms in the conventional cell
Cell: a = 6.526 Å, b = 6.465 Å, c = 12.099 Å, β = 95.06 °
Cu ×2 at 0.5000 0.5000 0.0000
H ×4 at 0.0974 0.1426 0.5816
H ×4 at 0.1942 0.1402 0.0361
H ×4 at 0.7058 0.3528 0.7875
H ×4 at 0.3875 0.6604 0.3501
C ×4 at 0.3997 0.3719 0.7610
N ×4 at 0.3390 0.0760 0.3596
N ×4 at 0.7790 0.7401 0.9097
N ×4 at 0.8685 0.9023 0.6470
N ×4 at 0.0632 0.1574 0.2558
N ×4 at 0.5897 0.1179 0.2287
N ×4 at 0.2289 0.3214 0.6969
Cl ×4 at 0.7169 0.2772 0.4787
Volume 254.2 Å³ per formula unit, formation energy 1.70 eV per formula unit

### Eu2CrSnO6
Space group Fm-3m (No. 225), 40 atoms in the conventional cell
Cell: a = 7.847 Å
Eu ×8 at 0.2500 0.7500 0.2500
Cr ×4 at 0.5000 0.0000 0.0000
Sn ×4 at 0.0000 0.0000 0.0000
O ×24 at 0.7460 0.0000 0.0000
Volume 120.8 Å³ per formula unit, formation energy -26.45 eV per formula unit
Same arrangement of atoms: Rb2CuSbF6, K2AgYI6, Ba2YReO6, Cs2AuAsCl6

### MgLa3Bi5
Space group P6_3/mcm (No. 193), 18 atoms in the conventional cell
Cell: a = 9.767 Å, c = 6.499 Å
La ×6 at 0.0000 0.6197 0.2500
Mg ×2 at 0.0000 0.0000 0.5000
Bi ×6 at 0.0000 0.7345 0.7500
Bi ×4 at 0.3333 0.6667 0.5000
Volume 268.4 Å³ per formula unit, formation energy -8.16 eV per formula unit
Same arrangement of atoms: Pr3ZrSb5, U3HfSb5, U3TaSb5, ScU3Sb5

### Cu8La16O31
Space group P1 (No. 1), 55 atoms in the conventional cell
Cell: a = 7.028 Å, b = 10.938 Å, c = 11.675 Å, α = 117.24 °, β = 104.63 °, γ = 90.07 °
La ×1 at 0.4596 0.5779 0.1750
La ×1 at 0.0423 0.1665 0.3270
La ×1 at 0.4517 0.0890 0.1807
La ×1 at 0.7968 0.7869 0.0741
La ×1 at 0.0460 0.6607 0.3137
La ×1 at 0.8088 0.2847 0.0856
La ×1 at 0.2855 0.5290 0.5641
La ×1 at 0.7154 0.4782 0.4433
La ×1 at 0.7015 0.9618 0.4249
La ×1 at 0.2828 0.0128 0.5499
La ×1 at 0.5554 0.4286 0.8224
La ×1 at 0.2007 0.7295 0.9306
La ×1 at 0.5386 0.8869 0.8015
La ×1 at 0.1886 0.2206 0.9315
La ×1 at 0.9633 0.3246 0.6836
La ×1 at 0.9648 0.8495 0.6846
Cu ×1 at 0.9820 0.0046 0.0045
Cu ×1 at 0.0058 0.5022 0.9998
Cu ×1 at 0.2581 0.8721 0.2436
Cu ×1 at 0.2605 0.3728 0.2495
Cu ×1 at 0.5001 0.2490 0.5049
Cu ×1 at 0.5078 0.7432 0.4922
Cu ×1 at 0.6833 0.1327 0.7694
Cu ×1 at 0.7624 0.6229 0.7471
O ×1 at 0.1354 0.1866 0.1202
O ×1 at 0.1487 0.6834 0.1145
O ×1 at 0.1205 0.9383 0.1242
O ×1 at 0.1125 0.4414 0.1320
O ×1 at 0.5055 0.3321 0.1249
O ×1 at 0.7247 0.5779 0.0881
O ×1 at 0.7486 0.0846 0.1289
O ×1 at 0.5327 0.8591 0.1601
O ×1 at 0.3649 0.0634 0.3775
O ×1 at 0.3669 0.5602 0.3767
O ×1 at 0.3860 0.8032 0.3630
O ×1 at 0.4099 0.3076 0.3682
O ×1 at 0.0548 0.0960 0.6768
O ×1 at 0.0258 0.6172 0.6542
O ×1 at 0.2108 0.3321 0.5873
O ×1 at 0.7688 0.6650 0.3882
O ×1 at 0.7997 0.1767 0.4368
O ×1 at 0.2261 0.8139 0.5865
O ×1 at 0.9729 0.3954 0.3445
O ×1 at 0.9738 0.8941 0.3403
O ×1 at 0.5595 0.1948 0.6482
O ×1 at 0.6122 0.6827 0.6245
O ×1 at 0.6488 0.9245 0.6091
O ×1 at 0.6449 0.4322 0.6248
O ×1 at 0.2909 0.4119 0.9016
O ×1 at 0.2745 0.9544 0.8972
O ×1 at 0.4723 0.6675 0.8441
O ×1 at 0.8743 0.3191 0.8833
O ×1 at 0.9067 0.5612 0.8670
O ×1 at 0.8647 0.8161 0.8778
O ×1 at 0.8250 0.0678 0.8847
Volume 765.0 Å³ per formula unit, formation energy -156.89 eV per formula unit

### Dy2Co3Ga9
Space group Cmcm (No. 63), 56 atoms in the conventional cell
Cell: a = 12.633 Å, b = 7.333 Å, c = 9.347 Å
Dy ×8 at 0.6647 0.1670 0.7500
Ga ×16 at 0.6670 0.1672 0.4284
Ga ×8 at 0.5000 0.6663 0.4412
Ga ×4 at 0.5000 0.1211 0.2500
Ga ×8 at 0.3930 0.5568 0.7500
Co ×4 at 0.5000 0.0000 0.5000
Co ×8 at 0.3289 0.5000 0.5000
Volume 216.5 Å³ per formula unit, formation energy -7.86 eV per formula unit

### NaAl2Ti2P3S3O24
Space group P1 (No. 1), 105 atoms in the conventional cell
Cell: a = 8.292 Å, b = 8.299 Å, c = 21.411 Å, α = 90.07 °, β = 90.10 °, γ = 119.95 °
Na: neighbours 6 O at 2.33–2.58 Å
Ti: neighbours 6 O at 1.80–2.07 Å
Al: neighbours 6 O at 1.78–2.02 Å
P: neighbours 4 O at 1.49–1.58 Å
S: neighbours 4 O at 1.44–1.48 Å
O: neighbours 0 to 1 P at 1.49–1.58 Å, 0 to 1 Ti at 1.80–2.07 Å, 0 to 1 S at 1.44–1.48 Å, 0 to 1 Al at 1.78–2.02 Å, 0 to 1 Na at 2.33–2.58 Å
Volume 425.6 Å³ per formula unit, formation energy -87.01 eV per formula unit

### Sn4P2O9
Space group P2_1/c (No. 14), 60 atoms in the conventional cell
Cell: a = 9.378 Å, b = 7.081 Å, c = 14.600 Å, β = 108.45 °
Sn ×4 at 0.0506 0.2731 0.3624
Sn ×4 at 0.3344 0.7493 0.3182
Sn ×4 at 0.3030 0.5658 0.0870
Sn ×4 at 0.2929 0.0475 0.0983
P ×4 at 0.0312 0.7940 0.3830
P ×4 at 0.3680 0.2468 0.3220
O ×4 at 0.0800 0.7513 0.2918
O ×4 at 0.0241 0.4977 0.1186
O ×4 at 0.1733 0.7607 0.4692
O ×4 at 0.0923 0.1579 0.1162
O ×4 at 0.2400 0.1301 0.3391
O ×4 at 0.2542 0.7906 0.1672
O ×4 at 0.3103 0.4471 0.2920
O ×4 at 0.4163 0.1487 0.2415
O ×4 at 0.5082 0.2472 0.4121
Volume 229.9 Å³ per formula unit, formation energy -30.09 eV per formula unit